Relaxed crystal structures (calculated, from a machine-learned potential, ±0.05 eV per atom)

### CuFeS2
Space group P-4m2 (No. 115), 4 atoms in the conventional cell
Cell: a = 3.595 Å, c = 5.623 Å
Fe ×1 at 0.5000 0.5000 0.0000; neighbours 4 S at 2.25 Å
Cu ×1 at 0.5000 0.5000 0.5000; neighbours 4 S at 2.31 Å
S ×2 at 0.5000 0.0000 0.7579; neighbours 2 Fe at 2.25 Å, 2 Cu at 2.31 Å
Volume 72.7 Å³ per formula unit, formation energy -1.06 eV per formula unit

### VN
Space group P6_3/mmc (No. 194), 4 atoms in the conventional cell
Cell: a = 2.761 Å, c = 5.250 Å
V ×2 at 0.0000 0.0000 0.0000; neighbours 6 N at 2.06 Å, 8 V at 2.62–2.76 Å
N ×2 at 0.6667 0.3333 0.7500; neighbours 6 V at 2.06 Å
Volume 17.3 Å³ per formula unit, formation energy -2.17 eV per formula unit

### AgCuPO4
Space group P2_1/c (No. 14), 28 atoms in the conventional cell
Cell: a = 7.781 Å, b = 5.600 Å, c = 7.481 Å, β = 99.14 °
Cu ×4 at 0.4132 0.3798 0.1440; neighbours 4 O at 1.90–2.00 Å
Ag ×4 at 0.0703 0.3896 0.8072; neighbours 5 O at 2.33–2.60 Å
P ×4 at 0.7255 0.3839 0.5077; neighbours 4 O at 1.52–1.57 Å
O ×4 at 0.6815 0.5560 0.3446; neighbours 1 P at 1.55 Å, 1 Cu at 1.96 Å, 1 Ag at 2.41 Å
O ×4 at 0.7280 0.5180 0.6859; neighbours 1 P at 1.53 Å, 1 Cu at 1.90 Å, 1 Ag at 2.60 Å
O ×4 at 0.8990 0.2600 0.5102; neighbours 1 P at 1.52 Å, 3 Ag at 2.33–2.51 Å
O ×4 at 0.5762 0.1931 0.4828; neighbours 1 P at 1.57 Å, 2 Cu at 1.93–2.00 Å
Volume 80.4 Å³ per formula unit, formation energy -11.33 eV per formula unit

### Sc4Co3Sb4
Space group Pm (No. 6), 11 atoms in the conventional cell
Cell: a = 6.803 Å, b = 4.256 Å, c = 7.272 Å, β = 90.64 °
Sc ×1 at 0.5017 0.0000 0.2770; neighbours 5 Co at 2.80–3.39 Å, 6 Sb at 2.95–3.12 Å, 4 Sc at 3.42–3.86 Å
Sc ×1 at 0.9986 0.0000 0.2149; neighbours 5 Co at 2.75–3.35 Å, 6 Sb at 2.93–3.26 Å, 4 Sc at 3.42–3.77 Å
Sc ×1 at 0.5003 0.5000 0.7203; neighbours 4 Co at 2.77–3.39 Å, 6 Sb at 2.92–3.06 Å, 4 Sc at 3.38–3.86 Å
Sc ×1 at 0.0088 0.5000 0.7870; neighbours 4 Co at 2.77–3.07 Å, 6 Sb at 2.90–3.21 Å, 4 Sc at 3.38–3.77 Å
Co ×1 at 0.1461 0.0000 0.5691; neighbours 4 Sb at 2.53–2.60 Å, 6 Sc at 2.75–3.39 Å, 2 Co at 3.07 Å
Co ×1 at 0.3457 0.5000 0.0712; neighbours 4 Sb at 2.50–2.58 Å, 6 Sc at 2.77–3.35 Å
Co ×1 at 0.8530 0.5000 0.4328; neighbours 4 Sb at 2.54–2.65 Å, 6 Sc at 2.77–3.39 Å, 2 Co at 3.07 Å
Sb ×1 at 0.7653 0.0000 0.6035; neighbours 3 Co at 2.54–2.60 Å, 6 Sc at 2.92–3.26 Å
Sb ×1 at 0.2705 0.0000 0.9048; neighbours 3 Co at 2.50–2.57 Å, 6 Sc at 2.90–3.12 Å
Sb ×1 at 0.2331 0.5000 0.4012; neighbours 4 Co at 2.53–2.60 Å, 6 Sc at 2.93–3.21 Å
Sb ×1 at 0.7241 0.5000 0.0880; neighbours 2 Co at 2.58–2.65 Å, 6 Sc at 2.94–3.06 Å
Volume 210.5 Å³ per formula unit, formation energy -8.71 eV per formula unit

### Nb25S48
Space group Cm (No. 8), 146 atoms in the conventional cell
Cell: a = 14.175 Å, b = 19.911 Å, c = 11.497 Å, β = 122.74 °
Nb ×4 at 0.1676 0.1668 0.0045; neighbours 6 S at 2.45–2.50 Å
Nb ×4 at 0.6685 0.1684 0.5034; neighbours 6 S at 2.42–2.48 Å
Nb ×4 at 0.6686 0.7481 0.7501; neighbours 6 S at 2.45–2.48 Å
Nb ×4 at 0.6679 0.2487 0.2513; neighbours 6 S at 2.46–2.48 Å
Nb ×4 at 0.6613 0.9174 0.2455; neighbours 6 S at 2.46–2.52 Å
Nb ×4 at 0.1682 0.8340 0.5038; neighbours 6 S at 2.46–2.48 Å
Nb ×2 at 0.1680 0.0000 0.5020; neighbours 6 S at 2.46–2.47 Å
Nb ×4 at 0.1680 0.9183 0.7474; neighbours 6 S at 2.45–2.51 Å
Nb ×4 at 0.6685 0.9170 0.7464; neighbours 6 S at 2.45–2.48 Å
Nb ×4 at 0.6674 0.8345 0.0026; neighbours 6 S at 2.45–2.48 Å
Nb ×2 at 0.6684 0.0000 0.9988; neighbours 6 S at 2.41–2.48 Å
Nb ×2 at 0.1673 0.0000 0.0014; neighbours 6 S at 2.45–2.49 Å
Nb ×4 at 0.1677 0.9152 0.2479; neighbours 6 S at 2.45–2.49 Å
Nb ×2 at 0.4388 0.0000 0.1809; neighbours 6 S at 2.36–2.53 Å
Nb ×2 at 0.6619 0.0000 0.4953; neighbours 6 S at 2.46–2.52 Å
S ×4 at 0.5363 0.6656 0.5806; neighbours 3 Nb at 2.46 Å
S ×4 at 0.2998 0.1656 0.7558; neighbours 3 Nb at 2.45 Å
S ×4 at 0.5385 0.2500 0.8314; neighbours 3 Nb at 2.47 Å
S ×4 at 0.5341 0.1674 0.0777; neighbours 3 Nb at 2.46 Å
S ×4 at 0.2970 0.7494 0.0046; neighbours 3 Nb at 2.47 Å
S ×4 at 0.7962 0.1646 0.2548; neighbours 3 Nb at 2.45–2.47 Å
S ×4 at 0.5365 0.6675 0.0808; neighbours 3 Nb at 2.45–2.48 Å
S ×4 at 0.5379 0.7481 0.3317; neighbours 3 Nb at 2.46–2.48 Å
S ×4 at 0.2993 0.1681 0.2563; neighbours 3 Nb at 2.45–2.47 Å
S ×4 at 0.2984 0.2495 0.5048; neighbours 3 Nb at 2.46–2.48 Å
S ×4 at 0.5381 0.4168 0.3293; neighbours 3 Nb at 2.47 Å
S ×4 at 0.5377 0.1681 0.5831; neighbours 3 Nb at 2.46 Å
S ×4 at 0.2972 0.9167 0.5018; neighbours 3 Nb at 2.47 Å
S ×4 at 0.7995 0.1673 0.7558; neighbours 3 Nb at 2.46–2.48 Å
S ×4 at 0.5384 0.9161 0.8268; neighbours 3 Nb at 2.46–2.48 Å
S ×2 at 0.7976 0.0000 0.7491; neighbours 3 Nb at 2.45–2.48 Å
S ×4 at 0.7982 0.9165 0.0021; neighbours 3 Nb at 2.46–2.48 Å
S ×4 at 0.5396 0.4163 0.8312; neighbours 3 Nb at 2.46–2.48 Å
S ×2 at 0.0382 0.0000 0.0813; neighbours 3 Nb at 2.45–2.47 Å
S ×4 at 0.2996 0.9165 0.0052; neighbours 4 Nb at 2.49–2.53 Å
S ×2 at 0.3009 0.0000 0.2567; neighbours 4 Nb at 2.49–2.53 Å
S ×4 at 0.5333 0.9098 0.3339; neighbours 4 Nb at 2.36–2.52 Å
S ×2 at 0.5348 0.0000 0.5791; neighbours 3 Nb at 2.46 Å
S ×2 at 0.7944 0.0000 0.2527; neighbours 3 Nb at 2.46 Å
S ×4 at 0.7935 0.9173 0.4995; neighbours 3 Nb at 2.47 Å
S ×2 at 0.0354 0.0000 0.5784; neighbours 3 Nb at 2.45–2.47 Å
S ×2 at 0.3004 0.0000 0.7540; neighbours 3 Nb at 2.45 Å
S ×2 at 0.5317 0.0000 0.0619; neighbours 4 Nb at 2.36–2.52 Å
Volume 1364.7 Å³ per formula unit, formation energy -86.87 eV per formula unit

### MnH17B2N3
Space group P2_1/c (No. 14), 92 atoms in the conventional cell
Cell: a = 7.918 Å, b = 9.376 Å, c = 11.065 Å, β = 90.01 °
Mn ×4 at 0.7500 0.9478 0.3009; neighbours 4 H at 2.04–2.13 Å, 3 N at 2.21 Å, 2 B at 2.52 Å
B ×4 at 0.7505 0.3195 0.9151; neighbours 4 H at 1.21–1.24 Å, 1 Mn at 2.52 Å
B ×4 at 0.2502 0.1878 0.1429; neighbours 4 H at 1.21–1.23 Å, 1 Mn at 2.52 Å
H ×4 at 0.7504 0.5773 0.5473; neighbours 1 N at 1.02 Å
H ×4 at 0.6489 0.4342 0.5842; neighbours 1 N at 1.02 Å
H ×4 at 0.8525 0.0672 0.0857; neighbours 1 N at 1.02 Å
H ×4 at 0.5903 0.9787 0.7095; neighbours 1 N at 1.02 Å
H ×4 at 0.9091 0.5200 0.2098; neighbours 1 N at 1.02 Å
H ×4 at 0.5694 0.1056 0.6082; neighbours 1 N at 1.02 Å
H ×4 at 0.9306 0.3934 0.1083; neighbours 1 N at 1.02 Å
H ×4 at 0.5730 0.1440 0.7519; neighbours 1 N at 1.02 Å
H ×4 at 0.9276 0.3547 0.2521; neighbours 1 N at 1.02 Å
H ×4 at 0.7505 0.4413 0.9591; neighbours 1 B at 1.24 Å, 1 Mn at 2.04 Å
H ×4 at 0.7504 0.3267 0.8038; neighbours 1 B at 1.23 Å, 1 Mn at 2.11 Å
H ×4 at 0.6221 0.2598 0.9474; neighbours 1 B at 1.21 Å
H ×4 at 0.8786 0.2397 0.4487; neighbours 1 B at 1.22 Å
H ×4 at 0.1229 0.1191 0.1247; neighbours 1 B at 1.21 Å
H ×4 at 0.2511 0.2715 0.7484; neighbours 1 B at 1.23 Å, 1 Mn at 2.13 Å
H ×4 at 0.2497 0.2888 0.0713; neighbours 1 B at 1.23 Å, 1 Mn at 2.05 Å
H ×4 at 0.3779 0.1197 0.1244; neighbours 1 B at 1.21 Å
N ×4 at 0.7504 0.4950 0.6071; neighbours 3 H at 1.02 Å, 1 Mn at 2.21 Å
N ×4 at 0.5299 0.0717 0.6908; neighbours 3 H at 1.02 Å, 1 Mn at 2.23 Å
N ×4 at 0.9701 0.4274 0.1909; neighbours 3 H at 1.02 Å, 1 Mn at 2.23 Å
Volume 205.4 Å³ per formula unit, formation energy -6.07 eV per formula unit

---

Cu3Fe9O16 polymorphs (±4 kcal/mol)

A) P-4m2, 296.0 Å³ per formula unit, energy above the lowest 15.2 kcal/mol
   Fe: 4 to 6 O at 1.88–2.11 Å
   Cu: 4 O at 1.95–2.06 Å
   O: 0 to 1 Cu at 1.95–2.06 Å, 3 to 4 Fe at 1.88–2.11 Å
B) P-1, 292.3 Å³ per formula unit, energy above the lowest 0.0 kcal/mol
   Fe: 4 to 6 O at 1.87–2.14 Å
   Cu: 6 O at 1.97–2.30 Å
   O: 2 to 4 Fe at 1.87–2.14 Å, 0 to 2 Cu at 1.97–2.30 Å

---

Relaxed crystal structures (±0.05 eV/atom)

### TbFeCu
Space group Imma (No. 74), 12 atoms in the conventional cell
Cell: a = 5.082 Å, b = 5.248 Å, c = 7.481 Å
Tb ×4 at 0.0000 0.7500 0.3798; neighbours 6 Cu at 3.00–3.13 Å, 6 Fe at 3.05–3.07 Å, 4 Tb at 3.18–3.20 Å
Fe ×4 at 0.2500 0.7500 0.7500; neighbours 2 Fe at 2.54 Å, 4 Cu at 2.61 Å, 6 Tb at 3.05–3.07 Å
Cu ×4 at 0.5000 0.0000 0.5000; neighbours 4 Fe at 2.61 Å, 2 Cu at 2.62 Å, 6 Tb at 3.00–3.13 Å
Volume 49.9 Å³ per formula unit, formation energy -0.039 eV/atom

---

### FeCuTe2
Space group P-4m2 (No. 115), 4 atoms in the conventional cell
Cell: a = 4.007 Å, c = 6.006 Å
Fe ×1 at 0.0000 0.0000 0.0000; neighbours 4 Te at 2.60 Å, 4 Cu at 2.83 Å
Cu ×1 at 0.5000 0.5000 0.0000; neighbours 4 Te at 2.60 Å, 4 Fe at 2.83 Å
Te ×2 at 0.0000 0.5000 0.2771; neighbours 2 Cu at 2.60 Å, 2 Fe at 2.60 Å
Volume 96.4 Å³ per formula unit, formation energy -0.111 eV/atom

---

### FeCu3Tl2Te4
Space group C222 (No. 21), 20 atoms in the conventional cell
Cell: a = 5.788 Å, b = 14.678 Å, c = 5.786 Å
Tl ×4 at 0.2500 0.2500 0.2473; neighbours 4 Te at 3.50 Å
Fe ×2 at 0.0000 0.5000 0.0000; neighbours 4 Te at 2.61 Å, 4 Cu at 2.89 Å
Cu ×2 at 0.5000 0.5000 0.5000; neighbours 4 Te at 2.65 Å, 4 Cu at 2.89 Å
Cu ×2 at 0.0000 0.0000 0.0000; neighbours 4 Te at 2.63 Å, 2 Cu at 2.89 Å, 2 Fe at 2.89 Å
Cu ×2 at 0.5000 0.0000 0.5000; neighbours 4 Te at 2.63 Å, 2 Fe at 2.89 Å, 2 Cu at 2.89 Å
Te ×8 at 0.2473 0.3875 0.7528; neighbours 1 Fe at 2.61 Å, 3 Cu at 2.63–2.65 Å, 2 Tl at 3.50 Å
Volume 245.8 Å³ per formula unit, formation energy -0.205 eV/atom

---

Isostructural Cu3XFe4O12, X = La, Ce, Pr, Nd, Sm, Eu and Gd, Im-3 (No. 204) (±0.03 eV/atom)

compound     a (Å)  formation energy from the elements (eV/atom)
Cu3LaFe4O12  7.386  -1.589
Cu3CeFe4O12  7.325  -1.627
Cu3PrFe4O12  7.364  -1.589
Cu3NdFe4O12  7.358  -1.590
Cu3SmFe4O12  7.347  -1.585
Cu3EuFe4O12  7.344  -1.531
Cu3GdFe4O12  7.339  -1.583

---

Relaxed crystal structures

CuFeV4O12
Space group C2 (No. 5), 36 atoms in the conventional cell
Cell: a = 9.879 Å, b = 8.844 Å, c = 5.828 Å, β = 110.42 °
V ×4 at 0.7938 0.4088 0.5019; neighbours 4 O at 1.63–1.79 Å
V ×4 at 0.8019 0.5896 0.0160; neighbours 4 O at 1.67–1.76 Å
Fe ×2 at 0.0000 0.9180 0.0000; neighbours 6 O at 1.97–2.03 Å
Cu ×2 at 0.0000 0.0887 0.5000; neighbours 6 O at 2.03–2.35 Å
O ×4 at 0.6105 0.4228 0.3653; neighbours 1 V at 1.71 Å, 1 Fe at 2.03 Å, 1 Cu at 2.14 Å
O ×4 at 0.8440 0.2321 0.5177; neighbours 1 V at 1.63 Å, 1 Cu at 2.03 Å
O ×4 at 0.6211 0.5840 0.9255; neighbours 1 V at 1.68 Å, 1 Fe at 2.03 Å, 1 Cu at 2.35 Å
O ×4 at 0.8699 0.5039 0.3057; neighbours 2 V at 1.76–1.78 Å
O ×4 at 0.8550 0.4873 0.8032; neighbours 2 V at 1.76–1.79 Å
O ×4 at 0.8607 0.7682 0.0339; neighbours 1 V at 1.67 Å, 1 Fe at 1.97 Å
Volume 238.6 Å³ per formula unit, formation energy −2.079 eV/atom

Cu3FeV2O6
Space group C2/m (No. 12), 24 atoms in the conventional cell
Cell: a = 11.566 Å, b = 3.001 Å, c = 8.995 Å, β = 120.46 °
V ×4 at 0.8334 0.5000 0.1666; neighbours 6 O at 2.01 Å
Fe ×2 at 0.0000 0.0000 0.5000; neighbours 6 O at 2.02–2.03 Å
Cu ×2 at 0.5000 0.5000 0.0000; neighbours 2 O at 1.84 Å
Cu ×4 at 0.8345 0.5000 0.6687; neighbours 2 O at 1.84 Å
O ×4 at 0.1909 0.0000 0.7033; neighbours 1 Cu at 1.84 Å, 2 V at 2.01 Å, 1 Fe at 2.03 Å
O ×4 at 0.0231 0.5000 0.3676; neighbours 1 Cu at 1.84 Å, 1 V at 2.01 Å, 2 Fe at 2.02 Å
O ×4 at 0.8566 0.0000 0.0353; neighbours 1 Cu at 1.84 Å, 3 V at 2.01 Å
Volume 134.6 Å³ per formula unit, formation energy −1.677 eV/atom

Cu3YFe4O12
Space group R-3 (No. 148), 60 atoms in the conventional cell
Cell: a = 10.317 Å, c = 6.271 Å
Y ×3 at 0.6667 0.3333 0.3333; neighbours 12 O at 2.52 Å
Fe ×9 at 0.0000 0.5000 0.5000; neighbours 6 O at 1.93–2.01 Å
Fe ×3 at 0.3333 0.6667 0.1667; neighbours 6 O at 1.87 Å
Cu ×9 at 0.0000 0.5000 0.0000; neighbours 4 O at 1.92 Å
O ×18 at 0.9576 0.7414 0.9151; neighbours 1 Cu at 1.92 Å, 2 Fe at 1.93 Å, 1 Y at 2.53 Å
O ×18 at 0.1823 0.5268 0.3433; neighbours 2 Fe at 1.87–2.01 Å, 1 Cu at 1.92 Å, 1 Y at 2.52 Å
Volume 192.7 Å³ per formula unit, formation energy −1.587 eV/atom

---

Cu5FeS4 polymorphs (±7 meV/atom)

1) Pm, 160.3 Å³ per formula unit, energy above the lowest 0 meV/atom
   Fe: 4 S at 2.26–2.37 Å
   Cu: 4 S at 2.26–2.51 Å
   S: 3 to 7 Cu at 2.26–2.51 Å, 0 to 2 Fe at 2.26–2.37 Å

2) R3m, 161.5 Å³ per formula unit, energy above the lowest 55 meV/atom
   Fe: 4 S at 2.20–2.41 Å
   Cu: 3 to 4 S at 2.21–2.64 Å
   S: 0 to 3 Fe at 2.20–2.41 Å, 3 to 7 Cu at 2.21–2.64 Å